Relaxed crystal structures (calculated, from a machine-learned potential, ±5 kJ/mol per atom)

EuCu
Space group Pm-3m (No. 221), 2 atoms in the conventional cell
Cell: a = 3.656 Å
Eu ×1 at 0.0000 0.0000 0.0000
Cu ×1 at 0.5000 0.5000 0.5000
Volume 48.9 Å³ per formula unit, formation energy -8 kJ/mol

Mg6BBi
Space group Amm2 (No. 38), 16 atoms in the conventional cell
Cell: a = 3.993 Å, b = 8.600 Å, c = 9.804 Å
Mg ×4 at 0.5000 0.2427 0.6453
Mg ×4 at 0.0000 0.3295 0.3841
Mg ×2 at 0.0000 0.0000 0.6248
Mg ×2 at 0.0000 0.0000 0.1577
Bi ×2 at 0.5000 0.0000 0.3832
B ×2 at 0.5000 0.0000 0.7755
Volume 168.4 Å³ per formula unit, formation energy 123 kJ/mol